# Crystal structures (computed, ±0.05 eV/atom)

NaSe2O6
Space group Pc (No. 7), 18 atoms in the conventional cell
Cell: a = 5.533 Å, b = 4.981 Å, c = 11.407 Å, β = 118.87 °
Na ×2 at 0.4861 0.1514 0.9974; neighbours 6 O at 2.29–2.58 Å
Se ×2 at 0.1739 0.4871 0.6694; neighbours 3 O at 1.59 Å
Se ×2 at 0.8336 0.1002 0.3353; neighbours 3 O at 1.65 Å
O ×2 at 0.4130 0.4755 0.8207; neighbours 1 Se at 1.59 Å, 1 Na at 2.46 Å
O ×2 at 0.5347 0.0277 0.2032; neighbours 1 Se at 1.65 Å, 1 Na at 2.31 Å
O ×2 at 0.2469 0.4764 0.5505; neighbours 1 Se at 1.59 Å, 1 Na at 2.52 Å
O ×2 at 0.8591 0.9740 0.4742; neighbours 1 Se at 1.65 Å, 1 Na at 2.29 Å
O ×2 at 0.8595 0.4993 0.6357; neighbours 1 Se at 1.59 Å, 1 Na at 2.58 Å
O ×2 at 0.0936 0.0005 0.3136; neighbours 1 Se at 1.65 Å, 1 Na at 2.30 Å
Volume 137.7 Å³ per formula unit, formation energy -0.745 eV/atom

Mg16RuAl12
Space group R3m (No. 160), 87 atoms in the conventional cell
Cell: a = 14.454 Å, c = 9.279 Å
Mg ×9 at 0.9385 0.4692 0.7878; neighbours 7 Mg at 2.93–3.05 Å, 5 Al at 3.03–3.04 Å
Mg ×3 at 0.6667 0.3333 0.3227; neighbours 1 Ru at 2.57 Å, 9 Al at 3.00–3.18 Å, 3 Mg at 3.13 Å
Mg ×9 at 0.4975 0.2487 0.8139; neighbours 1 Ru at 2.91 Å, 5 Al at 2.91–3.18 Å, 6 Mg at 2.99–3.48 Å
Mg ×9 at 0.0953 0.5477 0.5527; neighbours 6 Mg at 2.93–3.49 Å, 6 Al at 3.02–3.18 Å
Mg ×18 at 0.3099 0.0182 0.6992; neighbours 5 Al at 2.85–3.05 Å, 8 Mg at 3.01–3.49 Å
Al ×9 at 0.2614 0.1307 0.9413; neighbours 3 Al at 2.67–2.80 Å, 7 Mg at 2.89–3.18 Å
Al ×9 at 0.7947 0.3973 0.0500; neighbours 3 Al at 2.67–2.78 Å, 8 Mg at 2.91–3.03 Å
Al ×18 at 0.8473 0.3334 0.5187; neighbours 3 Al at 2.61–2.80 Å, 1 Ru at 2.72 Å, 7 Mg at 2.85–3.18 Å
Ru ×3 at 0.6667 0.3333 0.5996; neighbours 4 Mg at 2.57–2.91 Å, 6 Al at 2.72 Å
Volume 559.6 Å³ per formula unit, formation energy -0.036 eV/atom

---

# Coordination of Na by Se alone, 342 crystal sites

| neighbours | share |
| --- | --- |
| 6 | 66% |
| 5 | 13% |
| 4 | 7% |
| 8 | 7% |
| 7 | 5% |
| other | 2% |

---

# Solid-state reactions, energies at 0 K

3 Na2Se + Al2S3 -> 3 Na2S + Al2Se3   28 ± 10 kcal/mol
3 Cs2O + Lu2S3 -> 3 Cs2S + Lu2O3   -204 ± 7 kcal/mol
3 ZnO + 2 ScF3 -> 3 ZnF2 + Sc2O3   29 ± 5 kcal/mol